# Lowest-energy products of mixtures of solids, 0 K (computed)

Lu2Se3 + 3 Sr = 2 Lu + 3 SrSe   -85 ± 7 kcal/mol
3 PBr5 + 5 Gd = 3 P + 5 GdBr3   -832 ± 10 kcal/mol
YF3 + Pb: no products of lower energy found
ReF7 + CaF2: no products of lower energy found

---

Lu2Se3 + 2 Pm → Lu + LuSe + 2 PmSe   -169 ± 30 kJ/mol
AlN + Li: no products of lower energy found
2 TlF + Zn → 2 Tl + ZnF2   -121 ± 10 kJ/mol

---

Lu2Se3 + 2 Ce -> Lu + 2 CeSe + LuSe   -164 ± 30 kJ/mol
MoO3 + 6 Li -> Mo + 3 Li2O   -1050 ± 19 kJ/mol
FeF2 + Be -> Fe + BeF2   -321 ± 8 kJ/mol
Pr2Se3 + WSe2: no products of lower energy found
CrTe3 + 3 Sr -> Cr + 3 SrTe   -1081 ± 30 kJ/mol
SnO2 + Zr -> Sn + ZrO2   -521 ± 8 kJ/mol
MnTe + Sc2Te3: no products of lower energy found
2 HCl + Pb -> H2 + PbCl2   -119 ± 30 kJ/mol
SmN + P3N5: no products of lower energy found
40 CeS2 + 40 Zr -> 13 Ce2S3 + 14 CeS + Zr40S27   -7040 ± 130 kJ/mol